# Crystal structure (computed, ±0.04 eV per atom)

LiCaUF8
Space group I-4 (No. 82), 22 atoms in the conventional cell
Cell: a = 5.207 Å, c = 10.822 Å
Li ×2; neighbours 4 F at 1.89 Å
Ca ×2; neighbours 8 F at 2.30–2.39 Å
U ×2; neighbours 8 F at 2.14–2.21 Å
F ×8; neighbours 1 Li at 1.89 Å, 1 U at 2.21 Å, 1 Ca at 2.39 Å
F ×8; neighbours 1 U at 2.14 Å, 1 Ca at 2.30 Å
Volume 146.7 Å³ per formula unit, formation energy -40.87 eV per formula unit

* * *

# Crystal structures (±3 kJ/mol per atom)

LiCaVF6
Space group P-31c (No. 163), 18 atoms in the conventional cell
Cell: a = 5.105 Å, c = 9.774 Å
Li ×2 at 0.3333 0.6667 0.7500; neighbours 6 F at 2.01 Å
Ca ×2 at 0.0000 0.0000 0.5000; neighbours 6 F at 2.27 Å
V ×2 at 0.6667 0.3333 0.7500; neighbours 6 F at 1.93 Å
F ×12 at 0.6515 0.0120 0.6398; neighbours 1 V at 1.93 Å, 1 Li at 2.01 Å, 1 Ca at 2.27 Å
Volume 110.3 Å³ per formula unit, formation energy −3088 kJ/mol

NaCa2LuSi2O7F2
Space group P1 (No. 1), 60 atoms in the conventional cell
Cell: a = 9.739 Å, b = 9.777 Å, c = 9.898 Å, α = 67.19 °, β = 88.01 °, γ = 80.22 °
Na ×1 at 0.0322 0.4008 0.2857; neighbours 4 O at 2.30–2.87 Å, 2 F at 2.32–2.84 Å
Na ×1 at 0.9493 0.0605 0.3236; neighbours 2 O at 2.19–2.51 Å, 1 F at 2.27 Å
Na ×1 at 0.4870 0.0892 0.7620; neighbours 5 O at 2.27–3.03 Å, 1 F at 2.59 Å
Na ×1 at 0.9424 0.5534 0.7412; neighbours 4 O at 2.20–2.61 Å
Ca ×1 at 0.6731 0.4962 0.0219; neighbours 6 O at 2.21–2.44 Å
Ca ×1 at 0.4008 0.8475 0.2713; neighbours 3 F at 2.25–2.96 Å, 4 O at 2.36–2.61 Å
Ca ×1 at 0.8350 0.6568 0.3792; neighbours 4 O at 2.26–2.68 Å, 2 F at 2.46–2.51 Å
Ca ×1 at 0.1226 0.8779 0.5959; neighbours 5 O at 2.26–2.76 Å, 1 F at 2.42 Å
Ca ×1 at 0.1702 0.5995 0.4748; neighbours 2 F at 2.24–2.33 Å, 4 O at 2.27–2.39 Å
Ca ×1 at 0.3004 0.1732 0.4736; neighbours 1 F at 2.30 Å, 6 O at 2.32–2.64 Å
Ca ×1 at 0.4629 0.2312 0.1367; neighbours 3 F at 2.21–2.33 Å, 3 O at 2.32–2.58 Å
Ca ×1 at 0.0952 0.8253 0.0539; neighbours 2 F at 2.23–2.34 Å, 5 O at 2.28–2.91 Å
Lu ×1 at 0.7718 0.0812 0.9707; neighbours 6 O at 2.19–2.43 Å, 1 F at 2.28 Å
Lu ×1 at 0.5341 0.4500 0.4636; neighbours 7 O at 2.14–2.77 Å
Lu ×1 at 0.9485 0.2434 0.6276; neighbours 5 O at 2.06–2.43 Å
Lu ×1 at 0.5057 0.6981 0.6217; neighbours 6 O at 2.12–2.72 Å, 1 F at 2.36 Å
Si ×1 at 0.6953 0.1745 0.4492; neighbours 2 O at 1.61–1.63 Å
Si ×1 at 0.0618 0.1314 0.9935; neighbours 4 O at 1.63–1.66 Å
Si ×1 at 0.8461 0.6915 0.0630; neighbours 3 O at 1.57–1.62 Å, 1 F at 1.64 Å
Si ×1 at 0.3499 0.5088 0.2015; neighbours 4 O at 1.59–1.68 Å
Si ×1 at 0.6617 0.3941 0.7902; neighbours 4 O at 1.59–1.65 Å
Si ×1 at 0.2270 0.3789 0.7922; neighbours 2 O at 1.67–1.76 Å, 1 F at 1.68 Å
Si ×1 at 0.7723 0.8605 0.7615; neighbours 3 O at 1.57–1.66 Å, 1 F at 1.65 Å
Si ×1 at 0.3780 0.7450 0.9123; neighbours 3 O at 1.55–1.65 Å, 1 F at 1.61 Å
O ×1 at 0.0992 0.2973 0.8916; neighbours 2 Si at 1.64–1.67 Å, 1 Na at 2.61 Å
O ×1 at 0.5114 0.4418 0.1885; neighbours 1 Si at 1.62 Å, 2 Ca at 2.21–2.43 Å, 1 Lu at 2.77 Å
O ×1 at 0.2862 0.6537 0.0464; neighbours 2 Si at 1.62–1.68 Å, 1 Ca at 2.30 Å
O ×1 at 0.8539 0.8362 0.0973; neighbours 1 Si at 1.59 Å, 1 Lu at 2.25 Å, 2 Ca at 2.37–2.68 Å
O ×1 at 0.2666 0.3720 0.2394; neighbours 1 Si at 1.59 Å, 1 Na at 2.30 Å, 2 Ca at 2.37–2.58 Å
O ×1 at 0.7560 0.3108 0.4706; neighbours 1 Si at 1.63 Å, 2 Lu at 2.31–2.34 Å
O ×1 at 0.3541 0.5946 0.3124; neighbours 1 Si at 1.62 Å, 1 Lu at 2.24 Å, 2 Ca at 2.37–2.47 Å
O ×1 at 0.0711 0.1351 0.4966; neighbours 1 Lu at 2.18 Å, 2 Ca at 2.29–2.32 Å, 2 Na at 2.51–2.60 Å
O ×1 at 0.1861 0.0044 0.0974; neighbours 1 Si at 1.63 Å, 2 Ca at 2.28–2.61 Å
O ×1 at 0.8092 0.5488 0.1924; neighbours 1 Si at 1.57 Å, 1 Na at 2.39 Å, 2 Ca at 2.44–2.50 Å
O ×1 at 0.9223 0.1508 0.0841; neighbours 1 Si at 1.63 Å, 1 Na at 2.19 Å, 1 Lu at 2.22 Å
O ×1 at 0.5971 0.6708 0.4252; neighbours 2 Lu at 2.20–2.23 Å, 2 Ca at 2.34–2.45 Å
O ×1 at 0.9800 0.4640 0.5446; neighbours 1 Lu at 2.06 Å, 2 Ca at 2.26–2.39 Å, 2 Na at 2.42–2.87 Å
O ×1 at 0.5354 0.1995 0.4951; neighbours 1 Si at 1.61 Å, 1 Lu at 2.34 Å, 1 Ca at 2.37 Å, 1 Na at 2.50 Å
O ×1 at 0.3099 0.7580 0.5080; neighbours 1 Lu at 2.12 Å, 3 Ca at 2.33–2.36 Å
O ×1 at 0.7762 0.2719 0.7618; neighbours 1 Si at 1.59 Å, 2 Lu at 2.15–2.19 Å
O ×1 at 0.3122 0.3722 0.5452; neighbours 1 O at 1.49 Å, 2 Ca at 2.27–2.33 Å, 1 Lu at 2.42 Å, 1 Na at 3.03 Å
O ×1 at 0.9216 0.8222 0.7076; neighbours 1 Si at 1.57 Å, 1 Ca at 2.26 Å, 1 Na at 2.49 Å
O ×1 at 0.2813 0.2644 0.6935; neighbours 1 O at 1.49 Å, 1 Si at 1.76 Å, 1 Na at 2.33 Å, 1 Ca at 2.64 Å
O ×1 at 0.7217 0.0105 0.7884; neighbours 1 Si at 1.58 Å, 1 Lu at 2.26 Å, 1 Na at 2.27 Å
O ×1 at 0.3665 0.9307 0.6845; neighbours 1 O at 1.52 Å, 1 Na at 2.44 Å, 2 Ca at 2.48–2.76 Å, 1 Lu at 2.72 Å
O ×1 at 0.5240 0.4464 0.6814; neighbours 1 Si at 1.63 Å, 2 Lu at 2.14–2.27 Å
O ×1 at 0.2575 0.8665 0.7932; neighbours 1 O at 1.52 Å, 1 Si at 1.65 Å, 2 Ca at 2.35–2.91 Å
O ×1 at 0.7182 0.5453 0.7683; neighbours 1 Si at 1.60 Å, 1 Na at 2.20 Å, 1 Ca at 2.41 Å, 1 Lu at 2.47 Å
O ×1 at 0.0061 0.0649 0.8780; neighbours 1 Si at 1.66 Å, 1 Ca at 2.35 Å, 2 Lu at 2.43 Å
O ×1 at 0.6310 0.3015 0.9637; neighbours 1 Si at 1.65 Å, 2 Ca at 2.29–2.32 Å, 1 Lu at 2.33 Å
O ×1 at 0.4802 0.6361 0.8615; neighbours 1 Si at 1.55 Å, 1 Lu at 2.23 Å, 1 Ca at 2.36 Å
O ×1 at 0.7484 0.7243 0.9207; neighbours 2 Si at 1.62–1.66 Å, 1 Ca at 2.30 Å
F ×1 at 0.5813 0.0171 0.1060; neighbours 1 Lu at 2.28 Å, 2 Ca at 2.33–2.68 Å
F ×1 at 0.9999 0.6432 0.0067; neighbours 1 Si at 1.64 Å, 1 Ca at 2.34 Å, 1 Na at 2.84 Å
F ×1 at 0.0614 0.6386 0.2642; neighbours 3 Ca at 2.23–2.46 Å, 1 Na at 2.32 Å
F ×1 at 0.6532 0.8530 0.6513; neighbours 1 Si at 1.65 Å, 1 Lu at 2.36 Å
F ×1 at 0.3989 0.0484 0.3294; neighbours 3 Ca at 2.21–2.30 Å
F ×1 at 0.9942 0.8055 0.4361; neighbours 1 Na at 2.27 Å, 3 Ca at 2.33–2.51 Å
F ×1 at 0.3513 0.2876 0.9251; neighbours 1 Si at 1.68 Å, 1 Ca at 2.22 Å
F ×1 at 0.4526 0.8428 0.9770; neighbours 1 Si at 1.61 Å, 1 Na at 2.59 Å, 1 Ca at 2.96 Å
Volume 213.9 Å³ per formula unit, formation energy −4452 kJ/mol

Na3Ca2Mg10Si16O44F4
Space group P1 (No. 1), 79 atoms in the conventional cell
Cell: a = 7.848 Å, b = 7.897 Å, c = 15.609 Å, α = 93.49 °, β = 93.54 °, γ = 105.25 °
Na: neighbours 4 to 6 O at 2.20–2.95 Å, 0 to 1 F at 2.23–2.80 Å
Ca: neighbours 6 to 7 O at 2.27–3.15 Å, 0 to 1 F at 2.52 Å
Mg: neighbours 4 to 6 O at 1.85–2.58 Å, 0 to 1 F at 1.96–2.37 Å
Si: neighbours 3 to 6 O at 1.56–1.97 Å, 0 to 1 F at 1.59–1.75 Å
O: neighbours 1 to 2 Si at 1.56–1.97 Å, 0 to 1 O at 1.48 Å, 0 to 3 Mg at 1.85–2.58 Å, 0 to 2 Na at 2.20–2.95 Å, 0 to 1 Ca at 2.27–3.15 Å
F: neighbours 1 Si at 1.59–1.75 Å, 0 to 1 Na at 2.23–2.80 Å, 0 to 1 Mg at 1.96–2.37 Å, 0 to 1 Ca at 2.52 Å
Volume 928.6 Å³ per formula unit, formation energy −22496 kJ/mol